# Relaxed crystal structure (computed, ±3 kJ/mol per atom)

MnC2O6
Space group P2_12_12_1 (No. 19), 36 atoms in the conventional cell
Cell: a = 5.453 Å, b = 5.573 Å, c = 16.190 Å
Mn ×4 at 0.4108 0.2065 0.1376; neighbours 5 O at 1.57–1.99 Å
C ×4 at 0.3918 0.7348 0.0939; neighbours 2 O at 1.24–1.26 Å, 1 C at 1.53 Å
C ×4 at 0.3740 0.8806 0.0139; neighbours 2 O at 1.20–1.31 Å, 1 C at 1.53 Å
O ×4 at 0.4135 0.8555 0.1591; neighbours 1 C at 1.26 Å, 1 Mn at 1.99 Å
O ×4 at 0.3630 0.1106 0.0293; neighbours 1 C at 1.31 Å, 1 Mn at 1.85 Å
O ×4 at 0.3723 0.7907 0.9463; neighbours 1 C at 1.20 Å
O ×4 at 0.3817 0.5137 0.0848; neighbours 1 C at 1.24 Å, 1 Mn at 1.92 Å
O ×4 at 0.6820 0.2404 0.1686; neighbours 1 Mn at 1.57 Å
O ×4 at 0.1967 0.2455 0.2018; neighbours 1 Mn at 1.58 Å
Volume 123.0 Å³ per formula unit, formation energy -891 kJ/mol